## Crystal structures of RbCoO2 (calculated, machine-learned potential, ±7 meV/atom)

1) Pbca, 64.3 Å³ per formula unit, relative energy 0 meV/atom; a = 5.606 Å, b = 11.263 Å, c = 16.291 Å
   Rb (0.309, 0.238, 0.186): 9 O at 2.89–3.72 Å
   Rb (0.255, 0.483, 0.063): 8 O at 2.79–3.51 Å
   Co (0.208, 0.740, 0.436): 4 O at 1.84–1.86 Å
   Co (0.256, 0.494, 0.312): 4 O at 1.84 Å
   O (0.173, 0.404, 0.897): 2 Co at 1.84–1.86 Å, 4 Rb at 2.79–3.51 Å
   O (0.809, 0.159, 0.652): 2 Co at 1.84 Å, 4 Rb at 2.89–3.30 Å
   O (0.946, 0.979, 0.779): 2 Co at 1.84 Å, 4 Rb at 2.82–3.33 Å
   O (0.412, 0.711, 0.018): 2 Co at 1.85 Å, 5 Rb at 2.80–3.72 Å

2) Fd-3m, 72.8 Å³ per formula unit, relative energy 103 meV/atom; a = 8.351 Å; origin choice 2
   Rb (0.375, 0.875, 0.875): 12 O at 3.46 Å
   Co (0.375, 0.375, 0.875): 4 O at 1.81 Å
   O (0.500, 0.000, 0.500): 2 Co at 1.81 Å, 6 Rb at 3.46 Å

---

## Crystal structures of RbCr2S4

A) Pnma, 157.1 Å³ per formula unit, energy above the lowest 78 meV/atom; a = 13.370 Å, b = 3.401 Å, c = 13.816 Å
   Rb: 8 S at 3.21–3.49 Å
   Cr: 5 to 6 S at 2.22–2.44 Å
   S: 2 to 3 Cr at 2.22–2.44 Å, 1 to 3 Rb at 3.21–3.49 Å
B) P-1, 156.5 Å³ per formula unit, energy above the lowest 19 meV/atom; a = 3.503 Å, b = 5.743 Å, c = 8.246 Å, α = 74.5 °, β = 78.2 °, γ = 87.9 °
   Rb: 8 S at 3.22–4.24 Å
   Cr: 6 S at 2.34–2.41 Å
   S: 3 Cr at 2.34–2.41 Å, 2 Rb at 3.22–4.24 Å
C) Pca2_1, 145.5 Å³ per formula unit, energy above the lowest 302 meV/atom; a = 11.366 Å, b = 8.257 Å, c = 12.403 Å
   Rb: 10 S at 3.01–4.25 Å
   Cr: 5 to 6 S at 2.20–2.63 Å
   S: 2 to 3 Cr at 2.20–2.63 Å, 1 to 3 Rb at 3.01–4.25 Å
D) I4_1md, 151.2 Å³ per formula unit, energy above the lowest 273 meV/atom; a = 8.184 Å, c = 9.033 Å
   Rb: 8 S at 2.91–3.91 Å
   Cr: 6 S at 2.37–2.59 Å
   S: 3 Cr at 2.37–2.59 Å, 2 Rb at 2.91–3.91 Å
E) Pnma, 133.6 Å³ per formula unit, energy above the lowest 89 meV/atom; a = 11.543 Å, b = 3.555 Å, c = 13.023 Å
   Rb: 9 S at 3.09–3.86 Å
   Cr: 6 S at 2.35–2.54 Å
   S: 3 Cr at 2.35–2.54 Å, 2 to 3 Rb at 3.09–3.86 Å
F) Pmmn, 157.6 Å³ per formula unit, energy above the lowest 0 meV/atom; a = 6.774 Å, b = 15.822 Å, c = 5.881 Å
   Rb: 6 S at 3.19–3.32 Å
   Cr: 6 S at 2.37–2.39 Å
   S: 3 Cr at 2.37–2.39 Å, 1 to 2 Rb at 3.19–3.32 Å

---

## Crystal structures of RbCrI3 (±0.8 kcal/mol)

a) P-1, 188.8 Å³ per formula unit, relative energy 0.0 kcal/mol; a = 7.133 Å, b = 7.668 Å, c = 7.931 Å, α = 61.9 °, β = 85.9 °, γ = 80.5 °
   Rb (0.277, 0.697, 0.632): 10 I at 3.60–4.55 Å
   Cr (0.000, 0.000, 0.000): 6 I at 2.74–3.15 Å
   Cr (0.500, 0.000, 0.000): 6 I at 2.77–3.10 Å
   I (0.165, 0.167, 0.181): 2 Cr at 2.74–3.10 Å, 3 Rb at 3.60–4.48 Å
   I (0.299, 0.682, 0.125): 2 Cr at 2.77–2.79 Å, 3 Rb at 3.73–4.07 Å
   I (0.286, 0.191, 0.665): 2 Cr at 2.78–3.15 Å, 4 Rb at 3.73–4.55 Å

b) C2/c, 188.5 Å³ per formula unit, relative energy 0.1 kcal/mol; a = 13.517 Å, b = 7.916 Å, c = 14.212 Å, β = 97.4 °
   Rb (0.839, 0.523, 0.633): 10 I at 3.60–4.55 Å
   Cr (0.000, 0.000, 0.500): 6 I at 2.74–3.14 Å
   Cr (0.000, 0.969, 0.250): 6 I at 2.75–3.09 Å
   I (0.672, 0.515, 0.916): 2 Cr at 2.74–3.09 Å, 3 Rb at 3.60–4.08 Å
   I (0.912, 0.728, 0.352): 2 Cr at 2.75–3.14 Å, 4 Rb at 3.71–4.55 Å
   I (0.917, 0.784, 0.856): 2 Cr at 2.78 Å, 3 Rb at 3.81–3.96 Å

---

## Crystal structures of RbCrS2O8 (±1.9 kcal/mol)

1) P-3, 162.0 Å³ per formula unit, energy above the lowest 0.0 kcal/mol; a = 4.765 Å, c = 8.239 Å
   Rb (0.000, 0.000, 0.500): 12 O at 2.93–3.34 Å
   Cr (0.000, 0.000, 0.000): 6 O at 1.96 Å
   S (0.667, 0.333, 0.797): 4 O at 1.44–1.48 Å
   O (0.667, 0.333, 0.622): 1 S at 1.44 Å, 3 Rb at 2.93 Å
   O (0.357, 0.062, 0.858): 1 S at 1.48 Å, 1 Cr at 1.96 Å, 1 Rb at 3.34 Å
2) P-3c1, 162.0 Å³ per formula unit, energy above the lowest 0.0 kcal/mol; a = 4.764 Å, c = 16.485 Å
   Rb (0.000, 0.000, 0.750): 12 O at 2.93–3.34 Å
   Cr (0.000, 0.000, 0.000): 6 O at 1.96 Å
   S (0.333, 0.667, 0.899): 4 O at 1.44–1.48 Å
   O (0.333, 0.667, 0.811): 1 S at 1.44 Å, 3 Rb at 2.93 Å
   O (0.357, 0.295, 0.071): 1 S at 1.48 Å, 1 Cr at 1.96 Å, 1 Rb at 3.34 Å